## Relaxed crystal structures (calculated, machine-learned potential, ±0.05 eV/atom)

AgSr2Cu2YO7
Space group Pmm2 (No. 25), 13 atoms in the conventional cell
Cell: a = 3.853 Å, b = 11.683 Å, c = 3.734 Å
Sr ×2; neighbours 9 O at 2.61–2.84 Å
Y ×1; neighbours 8 O at 2.37–2.39 Å
Cu ×2; neighbours 5 O at 1.88–2.19 Å
Ag ×1; neighbours 4 O at 2.00 Å
O ×1; neighbours 2 Ag at 2.00 Å, 2 Sr at 2.61 Å
O ×2; neighbours 2 Cu at 1.94 Å, 2 Y at 2.37 Å, 2 Sr at 2.75–2.80 Å
O ×2; neighbours 2 Cu at 1.88 Å, 2 Y at 2.39 Å, 2 Sr at 2.84 Å
O ×2; neighbours 1 Ag at 2.00 Å, 1 Cu at 2.19 Å, 4 Sr at 2.69–2.72 Å
Volume 168.1 Å³ per formula unit, formation energy −2.010 eV/atom

FeP2O7
Space group C2/c (No. 15), 80 atoms in the conventional cell
Cell: a = 9.153 Å, b = 7.869 Å, c = 13.188 Å, β = 109.68 °
Fe ×8; neighbours 6 O at 1.85–2.05 Å
P ×8; neighbours 4 O at 1.50–1.59 Å
P ×8; neighbours 4 O at 1.49–1.58 Å
O ×8; neighbours 1 P at 1.52 Å, 1 Fe at 1.86 Å
O ×8; neighbours 1 P at 1.53 Å, 1 Fe at 1.87 Å
O ×8; neighbours 1 P at 1.49 Å, 1 Fe at 2.03 Å
O ×8; neighbours 1 P at 1.53 Å, 1 Fe at 1.86 Å
O ×8; neighbours 2 P at 1.58 Å
O ×8; neighbours 1 P at 1.50 Å, 1 Fe at 2.05 Å
O ×8; neighbours 1 P at 1.54 Å, 1 Fe at 1.85 Å
Volume 111.8 Å³ per formula unit, formation energy −2.012 eV/atom

ClO
Space group P-1 (No. 2), 16 atoms in the conventional cell
Cell: a = 6.985 Å, b = 11.951 Å, c = 12.380 Å, α = 85.84 °, β = 74.33 °, γ = 74.51 °
Cl ×2; neighbours 1 Cl at 1.99 Å
Cl ×2; neighbours 1 Cl at 1.99 Å
Cl ×2; neighbours 1 Cl at 1.99 Å
Cl ×2; neighbours 1 Cl at 1.99 Å
O ×2; neighbours 1 O at 1.20 Å
O ×2; neighbours 1 O at 1.21 Å
O ×2; neighbours 1 O at 1.21 Å
O ×2; neighbours 1 O at 1.21 Å
Volume 119.9 Å³ per formula unit, formation energy −0.036 eV/atom

CeRuOs
Space group Imma (No. 74), 12 atoms in the conventional cell
Cell: a = 5.079 Å, b = 5.461 Å, c = 7.771 Å
Ce ×4; neighbours 6 Ru at 3.04–3.22 Å, 6 Os at 3.17 Å, 6 Ce at 3.20–5.08 Å
Os ×4; neighbours 2 Os at 2.54 Å, 4 Ru at 2.69 Å, 6 Ce at 3.17 Å
Ru ×4; neighbours 4 Os at 2.69 Å, 2 Ru at 2.73 Å, 6 Ce at 3.04–3.22 Å
Volume 53.9 Å³ per formula unit, formation energy −0.240 eV/atom